## Relaxed crystal structure (computed, from a machine-learned potential, ±5 kJ/mol per atom)

BaCa3
Space group I4/mmm (No. 139), 8 atoms in the conventional cell
Cell: a = 5.878 Å, c = 10.948 Å
Ba ×2 at 0.5000 0.5000 0.5000
Ca ×4 at 0.0000 0.5000 0.2500
Ca ×2 at 0.0000 0.0000 0.5000
Volume 189.1 Å³ per formula unit, formation energy 8 kJ/mol